## Crystal structures (computed, machine-learned potential, ±0.05 eV/atom)

Mg2B2O5
Space group P2_1/c (No. 14), 36 atoms in the conventional cell
Cell: a = 9.159 Å, b = 3.099 Å, c = 12.275 Å, β = 104.33 °
Mg ×4 at 0.3546 0.2934 0.1050; neighbours 6 O at 1.97–2.24 Å
Mg ×4 at 0.8975 0.2129 0.8136; neighbours 6 O at 2.01–2.13 Å
B ×4 at 0.8307 0.3462 0.0604; neighbours 3 O at 1.35–1.42 Å
B ×4 at 0.6430 0.7745 0.6593; neighbours 3 O at 1.34–1.41 Å
O ×4 at 0.5051 0.3021 0.3623; neighbours 1 B at 1.34 Å, 2 Mg at 1.97–2.01 Å
O ×4 at 0.7419 0.7768 0.2617; neighbours 1 B at 1.36 Å, 3 Mg at 2.04–2.12 Å
O ×4 at 0.8197 0.2798 0.4533; neighbours 1 B at 1.35 Å, 3 Mg at 2.01–2.24 Å
O ×4 at 0.0536 0.7875 0.3476; neighbours 1 B at 1.36 Å, 3 Mg at 2.08–2.13 Å
O ×4 at 0.6992 0.9266 0.5690; neighbours 2 B at 1.41 Å, 1 Mg at 2.11 Å
Volume 84.4 Å³ per formula unit, formation energy -2.990 eV/atom

MnAu2Al
Space group Fm-3m (No. 225), 16 atoms in the conventional cell
Cell: a = 6.330 Å
Mn ×4 at 0.0000 0.0000 0.0000; neighbours 8 Au at 2.74 Å, 6 Al at 3.16 Å
Al ×4 at 0.0000 0.5000 0.0000; neighbours 8 Au at 2.74 Å, 6 Mn at 3.16 Å
Au ×8 at 0.7500 0.2500 0.2500; neighbours 4 Mn at 2.74 Å, 4 Al at 2.74 Å, 6 Au at 3.16 Å
Volume 63.4 Å³ per formula unit, formation energy -0.329 eV/atom

Ce
Space group C2/m (No. 12), 4 atoms in the conventional cell
Cell: a = 6.103 Å, b = 3.521 Å, c = 6.109 Å, β = 109.58 °
Ce ×4 at 0.7477 0.0000 0.7500; neighbours 18 Ce at 3.50–5.01 Å
Volume 30.9 Å³ per formula unit, formation energy 0.000 eV/atom

Sr3ZnPtO6
Space group R-3c (No. 167), 66 atoms in the conventional cell
Cell: a = 9.559 Å, c = 11.168 Å
Sr ×18 at 0.3333 0.3017 0.9167; neighbours 8 O at 2.46–2.70 Å
Zn ×6 at 0.0000 0.0000 0.2500; neighbours 6 O at 2.19 Å
Pt ×6 at 0.0000 0.0000 0.0000; neighbours 6 O at 2.02 Å
O ×36 at 0.6459 0.4862 0.9472; neighbours 1 Pt at 2.02 Å, 1 Zn at 2.19 Å, 4 Sr at 2.46–2.70 Å
Volume 147.3 Å³ per formula unit, formation energy -2.327 eV/atom